Crystal structures (calculated, from a machine-learned potential, ±0.03 eV/atom)

K3YCl6
Space group P2_1/c (No. 14), 40 atoms in the conventional cell
Cell: a = 12.922 Å, b = 7.706 Å, c = 12.398 Å, β = 110.25 °
K ×4; neighbours 8 Cl at 2.96–3.83 Å
K ×4; neighbours 8 Cl at 3.15–3.97 Å
K ×4; neighbours 8 Cl at 3.05–3.60 Å
Y ×2; neighbours 6 Cl at 2.61–2.65 Å
Y ×2; neighbours 6 Cl at 2.59–2.67 Å
Cl ×4; neighbours 1 Y at 2.60 Å, 4 K at 3.21–3.60 Å
Cl ×4; neighbours 1 Y at 2.61 Å, 4 K at 3.08–3.83 Å
Cl ×4; neighbours 1 Y at 2.63 Å, 4 K at 3.07–3.58 Å
Cl ×4; neighbours 1 Y at 2.65 Å, 4 K at 3.08–3.39 Å
Cl ×4; neighbours 1 Y at 2.59 Å, 4 K at 2.96–3.97 Å
Cl ×4; neighbours 1 Y at 2.67 Å, 4 K at 3.14–3.48 Å
Volume 289.6 Å³ per formula unit, formation energy -2.471 eV/atom

K3YCl6
Space group Fm-3m (No. 225), 40 atoms in the conventional cell
Cell: a = 10.985 Å
K ×8; neighbours 12 Cl at 3.89 Å
K ×4; neighbours 6 Cl at 2.89 Å
Y ×4; neighbours 6 Cl at 2.60 Å
Cl ×24; neighbours 1 Y at 2.60 Å, 5 K at 2.89–3.89 Å
Volume 331.4 Å³ per formula unit, formation energy -2.373 eV/atom
Same arrangement of atoms: K3CeCl6, Cs3YI6, K3GdCl6, Rb3SmF6

K2ZnCl4
Space group Pnma (No. 62), 28 atoms in the conventional cell
Cell: a = 8.815 Å, b = 7.035 Å, c = 12.479 Å
K ×4; neighbours 8 Cl at 3.06–3.59 Å
K ×4; neighbours 9 Cl at 3.12–3.78 Å
Zn ×4; neighbours 4 Cl at 2.23–2.28 Å
Cl ×8; neighbours 1 Zn at 2.26 Å, 4 K at 3.19–3.33 Å
Cl ×4; neighbours 1 Zn at 2.28 Å, 5 K at 3.12–3.59 Å
Cl ×4; neighbours 1 Zn at 2.23 Å, 4 K at 3.06–3.78 Å
Volume 193.5 Å³ per formula unit, formation energy -1.950 eV/atom

K2ZnCl4
Space group Cc (No. 9), 336 atoms in the conventional cell
Cell: a = 14.315 Å, b = 24.393 Å, c = 26.509 Å, β = 90.05 °
K: neighbours 6 to 8 Cl at 3.04–3.98 Å
Zn: neighbours 4 Cl at 2.22–2.32 Å
Cl: neighbours 1 Zn at 2.22–2.32 Å, 3 to 5 K at 3.04–3.98 Å
Volume 192.8 Å³ per formula unit, formation energy -1.960 eV/atom